Lowest-energy products of mixtures of solids, 0 K (computed)

BeF2 + Cd: no products of lower energy found
PdSe + Sc2Se3: no products of lower energy found
FeS + HgS = Hg + FeS2   -30 ± 13 kJ/mol
2 KCl + PdCl2 = K2PdCl4   -34 ± 5 kJ/mol
PmI3 + BiI3: no products of lower energy found
WBr4 + AsBr3: no products of lower energy found
IrF3 + Pd: no products of lower energy found
ReCl4 + MnCl2: no products of lower energy found

* * *

BeF2 + Pd: no products of lower energy found
2 EuBr3 + Pd -> 2 EuBr2 + PdBr2   -43 ± 17 kJ/mol
NaCl + Co: no products of lower energy found
EuI2 + HoI3: no products of lower energy found
Sm2O3 + Ni: no products of lower energy found
Ho2Se3 + Tm2Se3: no products of lower energy found
3 SmN + 2 Si3N4 -> Sm3Si6N11   -160 ± 70 kJ/mol
PbO2 + Tl2O3: no products of lower energy found

* * *

Solid-state reactions, energies at 0 K

3 BeF2 + 2 GaI3 -> 3 BeI2 + 2 GaF3   156 ± 3 kcal/mol
Al2Te3 + Lu2O3 -> Al2O3 + Lu2Te3   -61 ± 7 kcal/mol
6 NaI + Sr3N2 -> 2 Na3N + 3 SrI2   115 ± 13 kcal/mol
2 Li2Te + HfF4 -> 4 LiF + HfTe2   -31 ± 8 kcal/mol

* * *

2 BeF2 + ZrCl4 = 2 BeCl2 + ZrF4   1.43 ± 0.08 eV
Na2O + MgTe = Na2Te + MgO   -3.15 ± 0.15 eV
3 CdF2 + Y2O3 = 3 CdO + 2 YF3   -2.06 ± 0.2 eV
3 MgTe + Gd2O3 = 3 MgO + Gd2Te3   -1.45 ± 0.3 eV